Crystal structures (computed, ±1.2 kcal/mol per atom)

PuN8O18
Space group P2_1/c (No. 14), 54 atoms in the conventional cell
Cell: a = 8.114 Å, b = 6.589 Å, c = 15.407 Å, β = 119.51 °
Pu ×2 at 0.5000 0.5000 0.5000
N ×4 at 0.1396 0.7420 0.1642
N ×4 at 0.2794 0.2500 0.3287
N ×4 at 0.1735 0.7434 0.4524
N ×4 at 0.5955 0.7657 0.3842
O ×4 at 0.4552 0.2205 0.3889
O ×4 at 0.1850 0.1436 0.2592
O ×4 at 0.2152 0.4062 0.3517
O ×4 at 0.0393 0.8445 0.4353
O ×4 at 0.2195 0.5822 0.5060
O ×4 at 0.2879 0.7825 0.4201
O ×4 at 0.6544 0.7936 0.4768
O ×4 at 0.6309 0.8751 0.3340
O ×4 at 0.4922 0.6065 0.3503
Volume 358.5 Å³ per formula unit, formation energy -47 kcal/mol

MgTi2H2P2O10
Space group P1 (No. 1), 17 atoms in the conventional cell
Cell: a = 5.223 Å, b = 5.420 Å, c = 7.372 Å, α = 107.74 °, β = 109.64 °, γ = 96.26 °
Mg ×1 at 0.7447 0.4200 0.7260
Ti ×1 at 0.0001 0.0106 0.4854
Ti ×1 at 0.0192 0.0351 0.0168
P ×1 at 0.6749 0.3945 0.2496
P ×1 at 0.3304 0.6575 0.7513
H ×1 at 0.2575 0.8047 0.2624
H ×1 at 0.6548 0.9621 0.6572
O ×1 at 0.8410 0.0818 0.7267
O ×1 at 0.7523 0.2872 0.4298
O ×1 at 0.3147 0.3576 0.6445
O ×1 at 0.3764 0.2565 0.0940
O ×1 at 0.8703 0.3437 0.1367
O ×1 at 0.1228 0.6803 0.8573
O ×1 at 0.6423 0.7533 0.8972
O ×1 at 0.6916 0.6937 0.3440
O ×1 at 0.2794 0.8056 0.6026
O ×1 at 0.1401 0.9308 0.2613
Volume 181.9 Å³ per formula unit, formation energy -1022 kcal/mol